Relaxed crystal structures (computed, from a machine-learned potential, ±5 kJ/mol per atom)

### Sc4Rh17B12
Space group P2_1/c (No. 14), 132 atoms in the conventional cell
Cell: a = 9.117 Å, b = 10.674 Å, c = 16.068 Å, β = 100.92 °
Sc ×4 at 0.5049 0.6246 0.2564
Sc ×4 at 0.7543 0.8776 0.4996
Sc ×4 at 0.0274 0.8779 0.2496
Sc ×4 at 0.2706 0.8604 0.0127
B ×4 at 0.5033 0.5466 0.0965
B ×4 at 0.5056 0.2256 0.0908
B ×4 at 0.5479 0.8766 0.2050
B ×4 at 0.5768 0.8665 0.0047
B ×4 at 0.7888 0.5519 0.3003
B ×4 at 0.8081 0.8850 0.3527
B ×4 at 0.8401 0.0602 0.1390
B ×4 at 0.8407 0.7031 0.1484
B ×4 at 0.9284 0.8701 0.0023
B ×4 at 0.1025 0.6210 0.0053
B ×4 at 0.1855 0.8818 0.4061
B ×4 at 0.2135 0.7030 0.2081
Rh ×4 at 0.5407 0.0131 0.0896
Rh ×4 at 0.5452 0.7453 0.1047
Rh ×4 at 0.5670 0.8792 0.3401
Rh ×4 at 0.5861 0.1087 0.5336
Rh ×4 at 0.7162 0.1041 0.3935
Rh ×4 at 0.7191 0.6491 0.4109
Rh ×4 at 0.7314 0.2288 0.1561
Rh ×4 at 0.7356 0.5311 0.1626
Rh ×4 at 0.7446 0.0007 0.2430
Rh ×4 at 0.7528 0.7501 0.2561
Rh ×4 at 0.7836 0.8775 0.0897
Rh ×4 at 0.9665 0.5088 0.4069
Rh ×4 at 0.9915 0.7545 0.4091
Rh ×4 at 0.0035 0.6276 0.2516
Rh ×4 at 0.0087 0.5013 0.0942
Rh ×4 at 0.0360 0.7452 0.0964
Rh ×4 at 0.3133 0.8774 0.1822
Volume 383.8 Å³ per formula unit, formation energy -1975 kJ/mol

### Na7MgSc3Si3S3O24
Space group P1 (No. 1), 123 atoms in the conventional cell
Cell: a = 8.971 Å, b = 9.020 Å, c = 21.808 Å, α = 89.63 °, β = 89.58 °, γ = 60.31 °
Na: neighbours 6 to 9 O at 2.30–3.04 Å
Mg: neighbours 5 to 6 O at 1.93–2.38 Å
Sc: neighbours 6 O at 1.92–2.35 Å
Si: neighbours 4 O at 1.59–1.66 Å
S: neighbours 4 O at 1.45–1.49 Å
O: neighbours 0 to 1 S at 1.45–1.49 Å, 0 to 1 Mg at 1.93–2.38 Å, 0 to 3 Na at 2.30–3.04 Å, 0 to 1 Si at 1.59–1.66 Å, 0 to 1 Sc at 1.92–2.35 Å
Volume 510.9 Å³ per formula unit, formation energy -10524 kJ/mol

### EuFe4Al8
Space group I4/mmm (No. 139), 26 atoms in the conventional cell
Cell: a = 8.762 Å, c = 5.034 Å
Eu ×2 at 0.0000 0.0000 0.0000
Al ×8 at 0.3413 0.0000 0.0000
Al ×8 at 0.2243 0.0000 0.5000
Fe ×8 at 0.7500 0.7500 0.2500
Volume 193.3 Å³ per formula unit, formation energy -395 kJ/mol

### MgBi4O8
Space group P1 (No. 1), 13 atoms in the conventional cell
Cell: a = 5.774 Å, b = 5.854 Å, c = 6.511 Å, α = 69.90 °, β = 79.72 °, γ = 76.81 °
Mg ×1 at 0.4990 0.6584 0.2940
Bi ×1 at 0.5241 0.0089 0.5541
Bi ×1 at 0.4576 0.4485 0.8951
Bi ×1 at 0.9979 0.4154 0.5225
Bi ×1 at 0.0099 0.0645 0.1010
O ×1 at 0.7948 0.2016 0.8127
O ×1 at 0.6967 0.3184 0.3830
O ×1 at 0.2255 0.7213 0.1333
O ×1 at 0.2909 0.1944 0.7584
O ×1 at 0.2391 0.1726 0.3639
O ×1 at 0.6950 0.7307 0.7988
O ×1 at 0.7139 0.8773 0.2918
O ×1 at 0.3556 0.6881 0.5914
Volume 200.0 Å³ per formula unit, formation energy -1583 kJ/mol

### Ho6CoTe2
Space group P-62m (No. 189), 9 atoms in the conventional cell
Cell: a = 8.182 Å, c = 3.916 Å
Ho ×3 at 0.2359 0.0000 0.5000
Ho ×3 at 0.6000 0.0000 0.0000
Co ×1 at 0.0000 0.0000 0.0000
Te ×2 at 0.3333 0.6667 0.5000
Volume 227.1 Å³ per formula unit, formation energy -668 kJ/mol

### MoWTe2SeS
Space group P3m1 (No. 156), 12 atoms in the conventional cell
Cell: a = 3.349 Å, c = 36.263 Å
Te ×1 at 0.0000 0.0000 0.3400
Te ×1 at 0.3333 0.6667 0.0398
Te ×1 at 0.3333 0.6667 0.1427
Te ×1 at 0.0000 0.0000 0.2371
Mo ×1 at 0.0000 0.0000 0.0912
Mo ×1 at 0.3333 0.6667 0.2886
W ×1 at 0.0000 0.0000 0.4759
W ×1 at 0.3333 0.6667 0.6473
Se ×1 at 0.3333 0.6667 0.4305
Se ×1 at 0.3333 0.6667 0.5213
S ×1 at 0.0000 0.0000 0.6888
S ×1 at 0.0000 0.0000 0.6057
Volume 176.1 Å³ per formula unit, formation energy -272 kJ/mol

### IrN2
Space group Pa-3 (No. 205), 12 atoms in the conventional cell
Cell: a = 4.803 Å
Ir ×4 at 0.5000 0.5000 0.0000
N ×8 at 0.0838 0.9162 0.4162
Volume 27.7 Å³ per formula unit, formation energy 197 kJ/mol

### Pb2ZrTiO6
Space group R3m (No. 160), 30 atoms in the conventional cell
Cell: a = 5.703 Å, c = 14.138 Å
Zr ×3 at 0.6667 0.3333 0.3207
Ti ×3 at 0.3333 0.6667 0.1541
Pb ×3 at 0.0000 0.0000 0.2192
Pb ×3 at 0.6667 0.3333 0.0499
O ×9 at 0.1662 0.8338 0.0896
O ×9 at 0.4894 0.5106 0.2511
Volume 132.8 Å³ per formula unit, formation energy -2476 kJ/mol